# Crystal structures (calculated, ±0.7 kcal/mol per atom)

### Zn2As2O7
Space group Pbcm (No. 57), 88 atoms in the conventional cell
Cell: a = 5.092 Å, b = 13.839 Å, c = 16.708 Å
Zn ×8 at 0.5739 0.9544 0.0859; neighbours 5 O at 1.91–2.15 Å
Zn ×8 at 0.7893 0.7523 0.1558; neighbours 5 O at 1.96–2.08 Å
As ×4 at 0.5190 0.5656 0.2500; neighbours 4 O at 1.65–1.77 Å
As ×4 at 0.7058 0.3605 0.2500; neighbours 4 O at 1.66–1.73 Å
As ×8 at 0.9349 0.1415 0.0069; neighbours 4 O at 1.64–1.75 Å
O ×8 at 0.5396 0.3404 0.1652; neighbours 1 As at 1.67 Å, 2 Zn at 2.08–2.14 Å
O ×8 at 0.6453 0.0494 0.1663; neighbours 1 As at 1.65 Å, 1 Zn at 1.91 Å
O ×8 at 0.7090 0.4451 0.0028; neighbours 1 As at 1.67 Å, 2 Zn at 2.01–2.15 Å
O ×4 at 0.6567 0.6746 0.2500; neighbours 1 As at 1.66 Å, 2 Zn at 2.02 Å
O ×4 at 0.7830 0.0177 0.7500; neighbours 2 As at 1.73–1.77 Å
O ×4 at 0.7581 0.2500 0.0000; neighbours 2 As at 1.75 Å
O ×8 at 0.8920 0.6413 0.0900; neighbours 1 As at 1.64 Å, 1 Zn at 1.96 Å
O ×8 at 0.8705 0.6402 0.5743; neighbours 1 As at 1.68 Å, 2 Zn at 2.01–2.06 Å
O ×4 at 0.9911 0.3024 0.2500; neighbours 1 As at 1.66 Å, 2 Zn at 2.05 Å
Volume 147.2 Å³ per formula unit, formation energy -418 kcal/mol

### Zn2As2O7
Space group C2/c (No. 15), 132 atoms in the conventional cell
Cell: a = 20.062 Å, b = 8.415 Å, c = 9.594 Å, β = 100.65 °
Zn ×8 at 0.4857 0.3137 0.4657; neighbours 5 O at 1.97–2.08 Å
Zn ×8 at 0.3357 0.1861 0.3342; neighbours 6 O at 2.04–2.18 Å
Zn ×8 at 0.3173 0.8125 0.2959; neighbours 5 O at 1.94–2.08 Å
As ×8 at 0.0973 0.9991 0.3112; neighbours 4 O at 1.64–1.73 Å
As ×8 at 0.2585 0.5172 0.4608; neighbours 4 O at 1.66–1.72 Å
As ×8 at 0.0693 0.4843 0.3689; neighbours 4 O at 1.65–1.74 Å
O ×8 at 0.0313 0.0121 0.3949; neighbours 1 As at 1.67 Å, 2 Zn at 2.05–2.08 Å
O ×8 at 0.1609 0.9434 0.4502; neighbours 2 As at 1.72–1.73 Å
O ×8 at 0.2939 0.9915 0.4235; neighbours 1 As at 1.67 Å, 2 Zn at 2.05–2.09 Å
O ×8 at 0.0860 0.3333 0.4831; neighbours 1 As at 1.67 Å, 2 Zn at 2.02–2.13 Å
O ×8 at 0.0541 0.6525 0.4450; neighbours 1 As at 1.65 Å, 1 Zn at 1.97 Å
O ×8 at 0.4084 0.3400 0.2946; neighbours 1 As at 1.67 Å, 2 Zn at 2.04 Å
O ×8 at 0.3873 0.6608 0.2724; neighbours 1 As at 1.64 Å, 1 Zn at 1.94 Å
O ×8 at 0.2617 0.3453 0.3749; neighbours 1 As at 1.67 Å, 2 Zn at 2.08 Å
O ×8 at 0.3691 0.9991 0.2264; neighbours 1 As at 1.67 Å, 2 Zn at 2.06 Å
O ×8 at 0.2449 0.6727 0.3521; neighbours 1 As at 1.66 Å, 2 Zn at 2.02–2.18 Å
O ×4 at 0.5000 0.9118 0.2500; neighbours 2 As at 1.74 Å
Volume 132.7 Å³ per formula unit, formation energy -420 kcal/mol

# Crystal structures (±0.05 eV/atom)

Rh4AsP
Space group R-3m (No. 166), 18 atoms in the conventional cell
Cell: a = 3.941 Å, c = 19.301 Å
As ×3 at 0.6667 0.3333 0.8333; neighbours 8 Rh at 2.43–2.47 Å
P ×3 at 0.3333 0.6667 0.6667; neighbours 8 Rh at 2.35–2.40 Å
Rh ×6 at 0.6667 0.3333 0.9611; neighbours 3 P at 2.40 Å, 1 As at 2.47 Å, 6 Rh at 2.73–2.78 Å
Rh ×6 at 0.3333 0.6667 0.7885; neighbours 1 P at 2.35 Å, 3 As at 2.43 Å, 6 Rh at 2.78–2.86 Å
Volume 86.6 Å³ per formula unit, formation energy -0.600 eV/atom

RuAsP
Space group P2/m (No. 10), 6 atoms in the conventional cell
Cell: a = 5.266 Å, b = 2.916 Å, c = 6.025 Å, β = 91.66 °
As ×2 at 0.1699 0.5000 0.6354; neighbours 1 As at 2.39 Å, 3 Ru at 2.40–2.43 Å
P ×2 at 0.6630 0.0000 0.8733; neighbours 1 P at 2.33 Å, 3 Ru at 2.38–2.40 Å
Ru ×1 at 0.0000 0.5000 0.0000; neighbours 2 As at 2.40 Å, 4 P at 2.40 Å, 2 Ru at 2.92 Å
Ru ×1 at 0.5000 0.0000 0.5000; neighbours 2 P at 2.38 Å, 4 As at 2.43 Å, 2 Ru at 2.92 Å
Volume 46.2 Å³ per formula unit, formation energy -0.526 eV/atom

As2P2S7
Space group P2_1/c (No. 14), 44 atoms in the conventional cell
Cell: a = 11.657 Å, b = 8.272 Å, c = 11.118 Å, β = 96.38 °
As ×4 at 0.3411 0.8732 0.6758; neighbours 2 S at 2.26 Å, 1 As at 2.54 Å
As ×4 at 0.1770 0.0731 0.6289; neighbours 2 S at 2.27 Å, 1 As at 2.54 Å
P ×4 at 0.1508 0.8569 0.8826; neighbours 4 S at 1.94–2.10 Å
P ×4 at 0.3472 0.1706 0.8872; neighbours 4 S at 1.94–2.11 Å
S ×4 at 0.2487 0.0252 0.9925; neighbours 2 P at 2.10 Å
S ×4 at 0.2619 0.7051 0.8042; neighbours 1 P at 2.07 Å, 1 As at 2.26 Å
S ×4 at 0.4610 0.0230 0.8060; neighbours 1 P at 2.08 Å, 1 As at 2.27 Å
S ×4 at 0.0465 0.9742 0.7477; neighbours 1 P at 2.06 Å, 1 As at 2.28 Å
S ×4 at 0.2421 0.2813 0.7505; neighbours 1 P at 2.06 Å, 1 As at 2.27 Å
S ×4 at 0.0637 0.7447 0.9965; neighbours 1 P at 1.94 Å
S ×4 at 0.4247 0.3288 0.9963; neighbours 1 P at 1.94 Å
Volume 266.4 Å³ per formula unit, formation energy -0.235 eV/atom

Zn2Si2As3P
Space group C2 (No. 5), 16 atoms in the conventional cell
Cell: a = 12.064 Å, b = 5.549 Å, c = 5.530 Å, β = 116.90 °
Zn ×4 at 0.3784 0.6181 0.6363; neighbours 1 P at 2.38 Å, 3 As at 2.44–2.46 Å
Si ×4 at 0.3769 0.1311 0.1214; neighbours 1 P at 2.26 Å, 3 As at 2.34 Å
As ×2 at 0.5000 0.8917 0.5000; neighbours 2 Si at 2.35 Å, 2 Zn at 2.46 Å
As ×4 at 0.2501 0.3772 0.2370; neighbours 2 Si at 2.34 Å, 2 Zn at 2.44 Å
P ×2 at 0.5000 0.3555 0.0000; neighbours 2 Si at 2.26 Å, 2 Zn at 2.38 Å
Volume 165.1 Å³ per formula unit, formation energy -0.295 eV/atom

Zn2Si2AsP3
Space group C2 (No. 5), 16 atoms in the conventional cell
Cell: a = 11.820 Å, b = 5.425 Å, c = 5.447 Å, β = 117.06 °
Zn ×4 at 0.8716 0.8683 0.1294; neighbours 3 P at 2.36–2.38 Å, 1 As at 2.44 Å
Si ×4 at 0.8731 0.3809 0.6179; neighbours 3 P at 2.25 Å, 1 As at 2.34 Å
As ×2 at 0.0000 0.1394 0.0000; neighbours 2 Si at 2.34 Å, 2 Zn at 2.44 Å
P ×2 at 0.0000 0.6075 0.5000; neighbours 2 Si at 2.25 Å, 2 Zn at 2.36 Å
P ×4 at 0.7498 0.1274 0.2706; neighbours 2 Si at 2.25 Å, 2 Zn at 2.38 Å
Volume 155.5 Å³ per formula unit, formation energy -0.352 eV/atom

ZnSiAsP
Space group I2_12_12_1 (No. 24), 16 atoms in the conventional cell
Cell: a = 5.465 Å, b = 5.508 Å, c = 10.645 Å
Zn ×4 at 0.0000 0.2500 0.6181; neighbours 2 P at 2.39 Å, 2 As at 2.43 Å
Si ×4 at 0.5000 0.7500 0.6213; neighbours 2 P at 2.26 Å, 2 As at 2.34 Å
As ×4 at 0.2619 0.0000 0.7500; neighbours 2 Si at 2.34 Å, 2 Zn at 2.43 Å
P ×4 at 0.2500 0.5221 0.5000; neighbours 2 Si at 2.26 Å, 2 Zn at 2.39 Å
Volume 80.1 Å³ per formula unit, formation energy -0.320 eV/atom